Crystal structures (computed, machine-learned potential, ±5 kJ/mol per atom)

### NaNb6S8
Space group P-3 (No. 147), 15 atoms in the conventional cell
Cell: a = 9.529 Å, c = 3.384 Å
Na ×1 at 0.0000 0.0000 0.5000; neighbours 6 S at 3.13 Å
Nb ×6 at 0.4868 0.3750 0.7495; neighbours 6 S at 2.46–2.63 Å, 2 Nb at 2.83 Å
S ×2 at 0.3333 0.6667 0.7504; neighbours 6 Nb at 2.58 Å
S ×6 at 0.3401 0.0561 0.7511; neighbours 4 Nb at 2.46–2.63 Å, 1 Na at 3.13 Å
Volume 266.1 Å³ per formula unit, formation energy -1879 kJ/mol

---

### PrPd2In
Space group Fm-3m (No. 225), 16 atoms in the conventional cell
Cell: a = 6.827 Å
Pr ×4 at 0.5000 0.0000 0.5000; neighbours 8 Pd at 2.96 Å, 6 In at 3.41 Å, 12 Pr at 4.83 Å
In ×4 at 0.0000 0.0000 0.5000; neighbours 8 Pd at 2.96 Å, 6 Pr at 3.41 Å
Pd ×8 at 0.7500 0.7500 0.2500; neighbours 4 Pr at 2.96 Å, 4 In at 2.96 Å, 6 Pd at 3.41 Å
Volume 79.5 Å³ per formula unit, formation energy -318 kJ/mol

---

### Mg6GaC
Space group P1 (No. 1), 8 atoms in the conventional cell
Cell: a = 5.449 Å, b = 5.513 Å, c = 5.984 Å, α = 84.30 °, β = 63.71 °, γ = 83.23 °
Mg ×1 at 0.7979 0.2404 0.2258; neighbours 1 C at 2.15 Å, 1 Ga at 2.84 Å, 9 Mg at 2.96–3.23 Å
Mg ×1 at 0.6932 0.1485 0.7778; neighbours 1 C at 2.22 Å, 2 Ga at 2.85–3.11 Å, 8 Mg at 2.98–3.37 Å
Mg ×1 at 0.2472 0.0456 0.3602; neighbours 1 C at 2.20 Å, 2 Ga at 2.89–3.22 Å, 9 Mg at 2.93–3.43 Å
Mg ×1 at 0.3070 0.5464 0.1379; neighbours 1 C at 2.22 Å, 1 Ga at 2.76 Å, 8 Mg at 2.93–3.29 Å
Mg ×1 at 0.0991 0.5021 0.7055; neighbours 1 C at 2.16 Å, 2 Ga at 2.87–3.21 Å, 8 Mg at 2.98–3.43 Å
Mg ×1 at 0.6899 0.7014 0.4813; neighbours 1 C at 2.15 Å, 1 Ga at 2.88 Å, 8 Mg at 2.96–3.37 Å
Ga ×1 at 0.2056 0.9391 0.8587; neighbours 9 Mg at 2.76–3.22 Å
C ×1 at 0.9601 0.3766 0.4528; neighbours 6 Mg at 2.15–2.22 Å
Volume 159.8 Å³ per formula unit, formation energy 76 kJ/mol

---

### LiGd2In
Space group Fm-3m (No. 225), 16 atoms in the conventional cell
Cell: a = 7.476 Å
Li ×4 at 0.0000 0.0000 0.0000; neighbours 8 Gd at 3.24 Å
Gd ×8 at 0.2500 0.2500 0.2500; neighbours 4 In at 3.24 Å, 4 Li at 3.24 Å, 6 Gd at 3.74 Å
In ×4 at 0.5000 0.0000 0.0000; neighbours 8 Gd at 3.24 Å
Volume 104.5 Å³ per formula unit, formation energy -125 kJ/mol

---

### Li7Co3Mn2O12
Space group P1 (No. 1), 24 atoms in the conventional cell
Cell: a = 5.616 Å, b = 5.690 Å, c = 6.350 Å, α = 75.75 °, β = 77.10 °, γ = 89.75 °
Li ×1 at 0.0059 0.5011 0.0012; neighbours 6 O at 1.99–2.13 Å
Li ×1 at 0.6634 0.1668 0.3380; neighbours 6 O at 1.99–2.13 Å
Li ×1 at 0.8456 0.8295 0.6554; neighbours 6 O at 2.02–2.15 Å
Li ×1 at 0.4889 0.5013 0.0079; neighbours 6 O at 2.04–2.14 Å
Li ×1 at 0.3262 0.8307 0.6580; neighbours 6 O at 2.02–2.16 Å
Li ×1 at 0.1696 0.1712 0.3374; neighbours 6 O at 2.06–2.14 Å
Li ×1 at 0.1664 0.6637 0.3393; neighbours 6 O at 1.98–2.07 Å
Mn ×1 at 0.0049 0.9971 0.0034; neighbours 6 O at 1.85–1.94 Å
Mn ×1 at 0.6628 0.6622 0.3356; neighbours 6 O at 1.87–1.95 Å
Co ×1 at 0.3318 0.3359 0.6651; neighbours 6 O at 1.89–1.94 Å
Co ×1 at 0.4998 0.9988 0.0008; neighbours 6 O at 1.90–1.93 Å
Co ×1 at 0.8346 0.3359 0.6648; neighbours 6 O at 1.89–1.92 Å
O ×1 at 0.2525 0.2308 0.9890; neighbours 1 Mn at 1.90 Å, 2 Co at 1.91–1.94 Å, 3 Li at 2.07–2.10 Å
O ×1 at 0.9099 0.9111 0.3138; neighbours 2 Mn at 1.86–1.95 Å, 4 Li at 2.01–2.14 Å
O ×1 at 0.0807 0.5591 0.6712; neighbours 2 Co at 1.89 Å, 4 Li at 1.99–2.05 Å
O ×1 at 0.7545 0.2316 0.9846; neighbours 2 Co at 1.92 Å, 1 Mn at 1.94 Å, 3 Li at 2.13–2.14 Å
O ×1 at 0.5858 0.5687 0.6522; neighbours 1 Mn at 1.90 Å, 2 Co at 1.92 Å, 3 Li at 2.08–2.14 Å
O ×1 at 0.4335 0.9067 0.3201; neighbours 1 Mn at 1.89 Å, 1 Co at 1.92 Å, 4 Li at 2.01–2.11 Å
O ×1 at 0.7495 0.7652 0.0126; neighbours 1 Co at 1.93 Å, 2 Mn at 1.93 Å, 3 Li at 2.08–2.15 Å
O ×1 at 0.4260 0.4262 0.3467; neighbours 1 Mn at 1.87 Å, 1 Co at 1.91 Å, 4 Li at 1.98–2.07 Å
O ×1 at 0.5801 0.1012 0.6835; neighbours 3 Co at 1.90–1.93 Å, 3 Li at 2.08–2.16 Å
O ×1 at 0.2487 0.7768 0.9938; neighbours 1 Mn at 1.85 Å, 1 Co at 1.91 Å, 4 Li at 2.02–2.07 Å
O ×1 at 0.0790 0.1017 0.6801; neighbours 2 Co at 1.91 Å, 1 Mn at 1.94 Å, 3 Li at 2.06–2.09 Å
O ×1 at 0.8999 0.4269 0.3456; neighbours 1 Mn at 1.88 Å, 1 Co at 1.91 Å, 4 Li at 2.00–2.10 Å
Volume 191.4 Å³ per formula unit, formation energy -4536 kJ/mol

---

### CoFeP2O8
Space group R3 (No. 146), 108 atoms in the conventional cell
Cell: a = 8.509 Å, c = 19.836 Å
Fe ×3 at 0.0000 0.0000 0.6457; neighbours 6 O at 1.89–2.08 Å
Fe ×3 at 0.0000 0.0000 0.8549; neighbours 6 O at 1.89–2.07 Å
Fe ×3 at 0.0000 0.0000 0.3542; neighbours 6 O at 1.89–2.08 Å
Co ×3 at 0.0000 0.0000 0.0013; neighbours 6 O at 2.02–2.05 Å
Co ×3 at 0.0000 0.0000 0.1462; neighbours 6 O at 1.88–2.07 Å
Co ×3 at 0.0000 0.0000 0.4998; neighbours 6 O at 2.03 Å
P ×9 at 0.9649 0.3333 0.5829; neighbours 4 O at 1.50–1.56 Å
P ×9 at 0.6320 0.9655 0.4170; neighbours 4 O at 1.50–1.56 Å
O ×9 at 0.0148 0.2056 0.3119; neighbours 1 P at 1.50 Å, 1 Fe at 1.89 Å
O ×9 at 0.1565 0.4998 0.5955; neighbours 1 P at 1.55 Å, 1 Co at 2.05 Å, 1 Fe at 2.07 Å
O ×9 at 0.8721 0.3457 0.5199; neighbours 1 P at 1.51 Å, 1 Co at 1.88 Å
O ×9 at 0.9908 0.1668 0.5709; neighbours 1 P at 1.56 Å, 1 Co at 2.03 Å, 1 Fe at 2.08 Å
O ×9 at 0.5265 0.8720 0.4795; neighbours 1 P at 1.50 Å, 1 Fe at 1.89 Å
O ×9 at 0.6577 0.1578 0.4052; neighbours 1 P at 1.56 Å, 2 Co at 2.02–2.07 Å
O ×9 at 0.8245 0.9915 0.4287; neighbours 1 P at 1.56 Å, 1 Co at 2.03 Å, 1 Fe at 2.08 Å
O ×9 at 0.8069 0.0119 0.6878; neighbours 1 P at 1.51 Å, 1 Fe at 1.89 Å
Volume 138.2 Å³ per formula unit, formation energy -2338 kJ/mol

---

### AgCrZrS4
Space group P1 (No. 1), 56 atoms in the conventional cell
Cell: a = 6.935 Å, b = 11.863 Å, c = 13.021 Å, α = 89.42 °, β = 89.06 °, γ = 88.76 °
Zr ×1 at 0.8893 0.1253 0.3137; neighbours 6 S at 2.42–2.81 Å
Zr ×1 at 0.0909 0.8853 0.8100; neighbours 6 S at 2.47–2.66 Å
Zr ×1 at 0.8544 0.3748 0.8072; neighbours 6 S at 2.43–2.69 Å
Zr ×1 at 0.1310 0.6194 0.3058; neighbours 6 S at 2.39–2.74 Å
Zr ×1 at 0.6361 0.8852 0.1635; neighbours 6 S at 2.47–2.59 Å
Zr ×1 at 0.3800 0.3825 0.1569; neighbours 6 S at 2.43–2.66 Å
Zr ×1 at 0.5843 0.6258 0.6506; neighbours 6 S at 2.43–2.71 Å
Zr ×1 at 0.3838 0.8905 0.5055; neighbours 7 S at 2.45–2.90 Å
Cr ×1 at 0.3464 0.1289 0.6630; neighbours 6 S at 2.37–2.49 Å
Cr ×1 at 0.6656 0.1365 0.0413; neighbours 6 S at 2.36–2.71 Å
Cr ×1 at 0.5880 0.3459 0.5561; neighbours 5 S at 2.31–2.41 Å
Cr ×1 at 0.3924 0.6522 0.0512; neighbours 5 S at 2.32–2.44 Å
Cr ×1 at 0.1504 0.1121 0.9753; neighbours 6 S at 2.38–2.84 Å
Cr ×1 at 0.9049 0.8636 0.5348; neighbours 6 S at 2.40–2.72 Å
Cr ×1 at 0.0803 0.3531 0.5378; neighbours 6 S at 2.36–2.57 Å
Cr ×1 at 0.8871 0.6073 0.9763; neighbours 6 S at 2.39–2.56 Å
Ag ×1 at 0.3687 0.1384 0.3294; neighbours 5 S at 2.48–2.97 Å
Ag ×1 at 0.5896 0.8710 0.8377; neighbours 5 S at 2.51–2.85 Å
Ag ×1 at 0.4230 0.4013 0.8628; neighbours 4 S at 2.46–2.63 Å
Ag ×1 at 0.6895 0.5956 0.3481; neighbours 5 S at 2.49–3.08 Å
Ag ×1 at 0.8328 0.1135 0.7283; neighbours 5 S at 2.49–2.81 Å
Ag ×1 at 0.1665 0.8928 0.2224; neighbours 5 S at 2.50–2.86 Å
Ag ×1 at 0.8357 0.4091 0.2244; neighbours 6 S at 2.53–3.23 Å
Ag ×1 at 0.1333 0.6160 0.7093; neighbours 6 S at 2.50–3.23 Å
S ×1 at 0.9044 0.0219 0.1308; neighbours 2 Cr at 2.43–2.84 Å, 2 Zr at 2.52–2.69 Å, 1 Ag at 2.64 Å
S ×1 at 0.1174 0.9824 0.6269; neighbours 2 Cr at 2.40–2.43 Å, 2 Zr at 2.64 Å, 1 Ag at 2.81 Å
S ×1 at 0.8348 0.4656 0.6199; neighbours 2 Cr at 2.39–2.41 Å, 2 Zr at 2.58–2.66 Å, 1 Ag at 3.02 Å
S ×1 at 0.1273 0.5354 0.1104; neighbours 2 Cr at 2.44–2.56 Å, 2 Zr at 2.57–2.74 Å, 1 Ag at 2.92 Å
S ×1 at 0.3330 0.0411 0.8330; neighbours 2 Cr at 2.38–2.44 Å, 1 Zr at 2.55 Å, 1 Ag at 2.66 Å
S ×1 at 0.5928 0.9704 0.3430; neighbours 1 Ag at 2.51 Å, 3 Zr at 2.57–2.81 Å
S ×1 at 0.4162 0.4656 0.3248; neighbours 2 Zr at 2.43–2.68 Å, 2 Ag at 2.49–3.23 Å
S ×1 at 0.6541 0.5590 0.8371; neighbours 1 Ag at 2.51 Å, 1 Cr at 2.53 Å, 2 Zr at 2.59 Å
S ×1 at 0.4004 0.0083 0.0743; neighbours 2 Cr at 2.44–2.48 Å, 1 Zr at 2.47 Å, 1 Ag at 2.86 Å
S ×1 at 0.6113 0.9999 0.6032; neighbours 1 Zr at 2.45 Å, 2 Cr at 2.49–2.72 Å, 1 Ag at 2.65 Å
S ×1 at 0.3499 0.4877 0.5855; neighbours 2 Cr at 2.36–2.57 Å, 1 Zr at 2.50 Å, 1 Ag at 2.65 Å
S ×1 at 0.6347 0.5096 0.0766; neighbours 2 Cr at 2.38–2.47 Å, 1 Zr at 2.55 Å, 1 Ag at 2.65 Å
S ×1 at 0.8592 0.0143 0.8971; neighbours 1 Zr at 2.47 Å, 2 Ag at 2.49–2.68 Å, 2 Cr at 2.58–2.71 Å
S ×1 at 0.0804 0.9714 0.3979; neighbours 2 Zr at 2.49–2.70 Å, 1 Cr at 2.50 Å, 2 Ag at 2.53–2.97 Å
S ×1 at 0.9756 0.4675 0.3933; neighbours 1 Zr at 2.39 Å, 1 Cr at 2.42 Å, 2 Ag at 2.53–2.55 Å
S ×1 at 0.1010 0.4984 0.8687; neighbours 1 Cr at 2.39 Å, 1 Zr at 2.43 Å, 2 Ag at 2.49 Å
S ×1 at 0.8340 0.2291 0.4801; neighbours 2 Cr at 2.38–2.41 Å, 1 Zr at 2.52 Å
S ×1 at 0.1390 0.7525 0.9595; neighbours 2 Cr at 2.42–2.49 Å, 1 Zr at 2.51 Å
S ×1 at 0.9037 0.2609 0.9726; neighbours 2 Cr at 2.39–2.43 Å, 1 Zr at 2.56 Å
S ×1 at 0.1479 0.7264 0.4815; neighbours 1 Cr at 2.42 Å, 2 Zr at 2.59–2.63 Å, 1 Ag at 3.23 Å
S ×1 at 0.3427 0.2289 0.5022; neighbours 3 Cr at 2.34–2.40 Å, 1 Ag at 2.50 Å
S ×1 at 0.6567 0.7618 0.0002; neighbours 2 Cr at 2.35–2.42 Å, 1 Ag at 2.51 Å, 1 Zr at 2.59 Å
S ×1 at 0.3923 0.2505 0.9927; neighbours 2 Cr at 2.39 Å, 1 Ag at 2.46 Å, 1 Zr at 2.66 Å
S ×1 at 0.6526 0.7396 0.4876; neighbours 1 Cr at 2.40 Å, 1 Ag at 2.51 Å, 2 Zr at 2.55–2.57 Å
S ×1 at 0.1226 0.2429 0.2274; neighbours 2 Zr at 2.42–2.61 Å, 2 Ag at 2.48–2.77 Å
S ×1 at 0.8645 0.7715 0.6991; neighbours 1 Cr at 2.41 Å, 2 Zr at 2.56–2.71 Å, 2 Ag at 2.60–2.85 Å
S ×1 at 0.0989 0.2638 0.7016; neighbours 2 Cr at 2.37 Å, 1 Zr at 2.52 Å, 1 Ag at 2.61 Å
S ×1 at 0.8786 0.7400 0.2365; neighbours 2 Zr at 2.42–2.57 Å, 2 Ag at 2.60–2.73 Å
S ×1 at 0.6319 0.2302 0.2000; neighbours 1 Cr at 2.36 Å, 2 Zr at 2.55–2.62 Å, 2 Ag at 2.60–2.70 Å
S ×1 at 0.3712 0.7795 0.7047; neighbours 3 Zr at 2.43–2.90 Å, 2 Ag at 2.57 Å
S ×1 at 0.5633 0.2671 0.7189; neighbours 2 Cr at 2.31–2.38 Å, 2 Ag at 2.59–2.63 Å, 1 Zr at 2.69 Å
S ×1 at 0.4035 0.7308 0.2132; neighbours 1 Cr at 2.32 Å, 2 Ag at 2.50–3.08 Å, 2 Zr at 2.54–2.60 Å
Volume 133.8 Å³ per formula unit, formation energy -627 kJ/mol

---

### Sr2PrMn3O9
Space group P-3c1 (No. 165), 30 atoms in the conventional cell
Cell: a = 5.410 Å, c = 13.116 Å
Sr ×4 at 0.3333 0.6667 0.9179; neighbours 12 O at 2.53–2.88 Å
Pr ×2 at 0.0000 0.0000 0.2500; neighbours 12 O at 2.44–2.97 Å
Mn ×4 at 0.3333 0.6667 0.6660; neighbours 6 O at 1.90–1.93 Å
Mn ×2 at 0.0000 0.0000 0.0000; neighbours 6 O at 1.92 Å
O ×12 at 0.6730 0.8038 0.0875; neighbours 2 Mn at 1.90–1.92 Å, 3 Sr at 2.53–2.88 Å, 1 Pr at 2.63 Å
O ×6 at 0.0000 0.4517 0.7500; neighbours 2 Mn at 1.93 Å, 2 Pr at 2.44–2.97 Å, 2 Sr at 2.71 Å
Volume 166.2 Å³ per formula unit, formation energy -3927 kJ/mol